# Crystal structures of TiH (calculated, ±0.3 kcal/mol)

1) P4_2/mmc, 19.8 Å³ per formula unit, relative energy 0.0 kcal/mol; a = 2.957 Å, c = 4.530 Å
   Ti (0.000, 0.500, 0.500): 4 H at 1.86 Å
   H (0.500, 0.500, 0.250): 4 Ti at 1.86 Å

2) I-4m2, 19.5 Å³ per formula unit, relative energy 2.7 kcal/mol; a = 3.300 Å, c = 3.585 Å
   Ti (0.000, 0.500, 0.250): 4 H at 1.88 Å
   H (0.000, 0.000, 0.000): 4 Ti at 1.88 Å

3) Fm-3m, 18.2 Å³ per formula unit, relative energy 3.0 kcal/mol; a = 4.174 Å
   Ti (0.000, 0.000, 0.500): 6 H at 2.09 Å
   H (0.000, 0.000, 0.000): 6 Ti at 2.09 Å


# Crystal structures of TiH12N3F7 (±15 kJ/mol)

A) P1, 289.9 Å³ per formula unit, relative energy 53.7 kJ/mol; a = 6.599 Å, b = 6.862 Å, c = 7.345 Å, α = 101.3 °, β = 101.8 °, γ = 111.2 °
   Ti: 1 N at 1.69 Å, 3 F at 1.85–1.92 Å
   H: 0 to 1 F at 0.93–0.95 Å, 0 to 1 H at 0.74 Å, 0 to 1 N at 1.01–1.05 Å
   N: 1 to 3 H at 1.01–1.05 Å, 0 to 1 F at 1.43 Å, 0 to 1 N at 1.43 Å, 0 to 1 Ti at 1.69 Å
   F: 0 to 1 Ti at 1.85–1.92 Å, 0 to 1 H at 0.93–0.95 Å, 0 to 1 N at 1.43 Å

B) P1, 288.9 Å³ per formula unit, relative energy 53.5 kJ/mol; a = 6.540 Å, b = 6.915 Å, c = 7.355 Å, α = 101.4 °, β = 101.0 °, γ = 112.1 °
   Ti: 1 N at 1.69 Å, 3 F at 1.85–1.93 Å
   H: 0 to 1 F at 0.93–0.95 Å, 0 to 1 H at 0.74 Å, 0 to 1 N at 1.01–1.05 Å
   N: 1 to 3 H at 1.01–1.05 Å, 0 to 1 F at 1.43 Å, 0 to 1 N at 1.43 Å, 0 to 1 Ti at 1.69 Å
   F: 0 to 1 Ti at 1.85–1.93 Å, 0 to 1 H at 0.93–0.95 Å, 0 to 1 N at 1.43 Å

C) P1, 242.4 Å³ per formula unit, relative energy 0.0 kJ/mol; a = 5.219 Å, b = 6.706 Å, c = 7.435 Å, α = 76.5 °, β = 73.9 °, γ = 82.3 °
   Ti: 1 N at 1.69 Å, 3 F at 1.88–1.94 Å
   H: 0 to 1 F at 0.95–0.97 Å, 0 to 1 H at 0.74 Å, 0 to 1 N at 1.01–1.04 Å
   N: 1 to 3 H at 1.01–1.04 Å, 0 to 1 F at 1.40 Å, 0 to 1 N at 1.43 Å, 0 to 1 Ti at 1.69 Å
   F: 0 to 1 Ti at 1.88–1.94 Å, 0 to 1 H at 0.95–0.97 Å, 0 to 1 N at 1.40 Å


# Crystal structures of TiH8C4NO10 (±7 meV/atom)

a) P6_222, 248.3 Å³ per formula unit, relative energy 0 meV/atom; a = 8.884 Å, c = 10.896 Å
   Ti: 8 O at 2.11–2.26 Å
   H: 0 to 1 N at 1.03 Å, 0 to 1 O at 0.97 Å
   C: 2 O at 1.25 Å, 1 C at 1.51 Å
   N: 4 H at 1.03 Å
   O: 0 to 1 C at 1.25 Å, 0 to 1 Ti at 2.11–2.26 Å, 0 to 2 H at 0.97 Å

b) P6_422, 248.2 Å³ per formula unit, relative energy 0 meV/atom; a = 8.885 Å, c = 10.894 Å
   Ti: 8 O at 2.11–2.26 Å
   H: 0 to 1 N at 1.03 Å, 0 to 1 O at 0.97 Å
   C: 2 O at 1.25 Å, 1 C at 1.51 Å
   N: 4 H at 1.03 Å
   O: 0 to 1 C at 1.25 Å, 0 to 1 Ti at 2.11–2.26 Å, 0 to 2 H at 0.97 Å